Crystal structures (calculated, ±0.05 eV/atom)

### Tb5Ga3
Space group I4/mcm (No. 140), 32 atoms in the conventional cell
Cell: a = 7.605 Å, c = 14.063 Å
Tb ×4 at 0.0000 0.0000 0.5000; neighbours 6 Ga at 3.02–3.52 Å, 8 Tb at 3.51 Å
Tb ×16 at 0.6703 0.1703 0.3517; neighbours 5 Ga at 3.06–3.16 Å, 11 Tb at 3.34–4.17 Å
Ga ×4 at 0.0000 0.0000 0.2500; neighbours 10 Tb at 3.16–3.52 Å
Ga ×8 at 0.8783 0.3783 0.5000; neighbours 1 Ga at 2.62 Å, 8 Tb at 3.02–3.07 Å
Volume 203.3 Å³ per formula unit, formation energy -0.565 eV/atom
Same arrangement of atoms: V5Si3, Ca5Sn3, Ca5Ga3, Sr5In3

### Tb3Ga2
Space group I4/mcm (No. 140), 80 atoms in the conventional cell
Cell: a = 11.540 Å, c = 14.916 Å
Tb ×8 at 0.0000 0.5000 0.1483; neighbours 6 Ga at 2.93–3.66 Å, 12 Tb at 3.03–4.77 Å
Tb ×8 at 0.6689 0.1689 0.0000; neighbours 5 Ga at 3.01–3.49 Å, 10 Tb at 3.53–3.70 Å
Tb ×32 at 0.0670 0.2022 0.3643; neighbours 6 Ga at 2.96–3.29 Å, 10 Tb at 3.48–4.77 Å
Ga ×4 at 0.0000 0.0000 0.2500; neighbours 8 Tb at 2.99 Å
Ga ×4 at 0.0000 0.0000 0.5000; neighbours 8 Tb at 3.18 Å
Ga ×8 at 0.1173 0.6173 0.0000; neighbours 9 Tb at 2.93–3.49 Å
Ga ×16 at 0.6774 0.1774 0.2017; neighbours 1 Ga at 2.77 Å, 9 Tb at 3.00–3.66 Å
Volume 124.2 Å³ per formula unit, formation energy -0.604 eV/atom
Same arrangement of atoms: Tm3Ga2, Er3Ga2, Dy3Ga2, Ho3Ga2

### TcGa3
Space group I4/mmm (No. 139), 8 atoms in the conventional cell
Cell: a = 3.785 Å, c = 8.144 Å
Ga ×4 at 0.5000 0.0000 0.7500; neighbours 8 Ga at 2.68–2.78 Å, 4 Tc at 2.78 Å
Ga ×2 at 0.0000 0.0000 0.5000; neighbours 4 Tc at 2.68 Å, 8 Ga at 2.78 Å
Tc ×2 at 0.0000 0.0000 0.0000; neighbours 12 Ga at 2.68–2.78 Å
Volume 58.3 Å³ per formula unit, formation energy -0.126 eV/atom
Same arrangement of atoms: PtHg3, K3Pm, Ti3Tl, CoZn3

### TcGa
Space group P-6m2 (No. 187), 2 atoms in the conventional cell
Cell: a = 2.853 Å, c = 4.107 Å
Ga ×1 at 0.3333 0.6667 0.5000; neighbours 6 Tc at 2.63 Å, 6 Ga at 2.85 Å
Tc ×1 at 0.0000 0.0000 0.0000; neighbours 6 Ga at 2.63 Å, 6 Tc at 2.85 Å
Volume 29.0 Å³ per formula unit, formation energy -0.154 eV/atom